## Polymorphs of Mg16CdAl12 (computed, from a machine-learned potential, ±19 kJ/mol)

1) Cm, 574.5 Å³ per formula unit, relative energy 0.0 kJ/mol; a = 10.475 Å, b = 14.714 Å, c = 9.063 Å, β = 124.7 °
   Mg: 4 to 7 Mg at 3.03–3.48 Å, 5 to 12 Al at 2.86–3.23 Å, 0 to 1 Cd at 3.03–3.41 Å
   Al: 3 Al at 2.68–2.76 Å, 7 to 8 Mg at 2.86–3.23 Å, 0 to 1 Cd at 2.84–2.94 Å
   Cd: 3 Al at 2.84–2.94 Å, 8 Mg at 3.03–3.41 Å

2) R3m, 575.9 Å³ per formula unit, relative energy 18.0 kJ/mol; a = 14.753 Å, c = 9.165 Å
   Mg: 5 to 12 Al at 2.86–3.22 Å, 3 to 7 Mg at 3.03–3.19 Å, 0 to 1 Cd at 2.99–3.53 Å
   Al: 3 Al at 2.68–2.76 Å, 7 to 8 Mg at 2.86–3.22 Å, 0 to 1 Cd at 3.08 Å
   Cd: 7 Mg at 2.99–3.53 Å, 6 Al at 3.08 Å

3) I-43m, 578.0 Å³ per formula unit, relative energy 45.1 kJ/mol; a = 10.495 Å
   Mg: 5 to 6 Al at 2.89–3.15 Å, 3 to 7 Mg at 3.05–3.15 Å, 0 to 1 Cd at 3.07 Å
   Al: 3 Al at 2.72–2.77 Å, 7 Mg at 2.89–3.15 Å, 1 Cd at 3.22 Å
   Cd: 4 Mg at 3.07 Å, 12 Al at 3.22 Å

* * *

## Polymorphs of CdAl2S4 (±5 kJ/mol)

A) Fd-3m, 133.7 Å³ per formula unit, energy above the lowest 3.8 kJ/mol; a = 10.227 Å; origin choice 2
   Al (0.750, 0.250, 0.000): 6 S at 2.42 Å
   Cd (0.875, 0.375, 0.375): 4 S at 2.47 Å
   S (0.264, 0.986, 0.986): 3 Al at 2.42 Å, 1 Cd at 2.47 Å

B) I-4, 154.1 Å³ per formula unit, energy above the lowest 0.0 kJ/mol; a = 5.529 Å, c = 10.084 Å
   Al (0.500, 0.000, 0.750): 4 S at 2.25 Å
   Al (0.000, 0.000, 0.500): 4 S at 2.25 Å
   Cd (0.000, 0.000, 0.000): 4 S at 2.52 Å
   S (0.275, 0.733, 0.864): 2 Al at 2.25 Å, 1 Cd at 2.52 Å

* * *

## Crystal structures (±5 kJ/mol per atom)

CdAs2N12S18O6F12
Space group P-1 (No. 2), 51 atoms in the conventional cell
Cell: a = 8.917 Å, b = 10.042 Å, c = 10.897 Å, α = 64.45 °, β = 77.69 °, γ = 86.08 °
Cd ×1; neighbours 6 O at 2.26–2.29 Å
As ×2; neighbours 6 F at 1.72 Å
S ×2; neighbours 1 O at 1.50 Å, 1 N at 1.63 Å, 1 S at 2.18 Å
S ×2; neighbours 2 N at 1.56–1.58 Å
S ×2; neighbours 1 N at 1.62 Å, 1 S at 2.19 Å
S ×2; neighbours 1 N at 1.63 Å, 1 S at 2.18 Å
S ×2; neighbours 2 N at 1.56–1.58 Å
S ×2; neighbours 2 N at 1.56–1.58 Å
S ×2; neighbours 1 O at 1.49 Å, 1 N at 1.64 Å, 1 S at 2.18 Å
S ×2; neighbours 1 N at 1.63 Å, 1 S at 2.18 Å
S ×2; neighbours 1 O at 1.50 Å, 1 N at 1.63 Å, 1 S at 2.19 Å
N ×2; neighbours 2 S at 1.56–1.63 Å
N ×2; neighbours 2 S at 1.56–1.62 Å
N ×2; neighbours 2 S at 1.58–1.64 Å
N ×2; neighbours 2 S at 1.56–1.63 Å
N ×2; neighbours 2 S at 1.58–1.63 Å
N ×2; neighbours 2 S at 1.58–1.63 Å
O ×2; neighbours 1 S at 1.50 Å, 1 Cd at 2.29 Å
O ×2; neighbours 1 S at 1.50 Å, 1 Cd at 2.28 Å
O ×2; neighbours 1 S at 1.49 Å, 1 Cd at 2.26 Å
F ×2; neighbours 1 As at 1.72 Å
F ×2; neighbours 1 As at 1.74 Å
F ×2; neighbours 1 As at 1.72 Å
F ×2; neighbours 1 As at 1.73 Å
F ×2; neighbours 1 As at 1.72 Å
F ×2; neighbours 1 As at 1.72 Å
Volume 859.8 Å³ per formula unit, formation energy -2823 kJ/mol

---

LiZrAu2
Space group Fm-3m (No. 225), 16 atoms in the conventional cell
Cell: a = 6.523 Å
Li ×4; neighbours 8 Au at 2.82 Å, 6 Zr at 3.26 Å
Zr ×4; neighbours 8 Au at 2.82 Å, 6 Li at 3.26 Å
Au ×8; neighbours 4 Zr at 2.82 Å, 4 Li at 2.82 Å, 6 Au at 3.26 Å
Volume 69.4 Å³ per formula unit, formation energy -183 kJ/mol
Same arrangement of atoms: YHf2Pb, TiFe2Al, TiFe2In, MgSc2Cd

---

RbNb4Br11
Space group Pmma (No. 51), 32 atoms in the conventional cell
Cell: a = 16.885 Å, b = 7.234 Å, c = 6.861 Å
Rb ×2; neighbours 12 Br at 3.57–4.04 Å
Nb ×4; neighbours 6 Br at 2.54–2.76 Å
Nb ×4; neighbours 6 Br at 2.61–2.73 Å
Br ×4; neighbours 3 Nb at 2.55–2.61 Å
Br ×8; neighbours 2 Nb at 2.54–2.63 Å, 1 Rb at 3.57 Å
Br ×4; neighbours 2 Nb at 2.73 Å, 1 Rb at 3.71 Å
Br ×2; neighbours 2 Nb at 2.76 Å, 2 Rb at 3.66 Å
Br ×4; neighbours 2 Nb at 2.71 Å, 2 Rb at 3.80–4.04 Å
Volume 419.0 Å³ per formula unit, formation energy -1844 kJ/mol